# Relaxed crystal structures (calculated, ±0.05 eV per atom)

NaLi2RhF6
Space group R3 (No. 146), 30 atoms in the conventional cell
Cell: a = 5.165 Å, c = 14.325 Å
Na ×3 at 0.0000 0.0000 0.5031; neighbours 6 F at 2.18–2.29 Å
Li ×3 at 0.6667 0.3333 0.6324; neighbours 6 F at 1.90–2.25 Å
Li ×3 at 0.3333 0.6667 0.4475; neighbours 3 F at 1.88 Å
Rh ×3 at 0.3333 0.6667 0.6585; neighbours 6 F at 1.95–1.99 Å
F ×9 at 0.6197 0.9802 0.5762; neighbours 1 Li at 1.90 Å, 1 Rh at 1.95 Å, 1 Na at 2.18 Å
F ×9 at 0.3398 0.0081 0.3988; neighbours 2 Li at 1.88–2.25 Å, 1 Rh at 1.99 Å, 1 Na at 2.29 Å
Volume 110.3 Å³ per formula unit, formation energy -25.71 eV per formula unit

---

Pb2YbNbO6
Space group Fm-3m (No. 225), 40 atoms in the conventional cell
Cell: a = 8.264 Å
Yb ×4 at 0.5000 0.5000 0.5000; neighbours 6 O at 2.16 Å
Nb ×4 at 0.0000 0.5000 0.5000; neighbours 6 O at 1.97 Å
Pb ×8 at 0.2500 0.7500 0.7500; neighbours 12 O at 2.92 Å
O ×24 at 0.2384 0.5000 0.5000; neighbours 1 Nb at 1.97 Å, 1 Yb at 2.16 Å, 4 Pb at 2.92 Å
Volume 141.1 Å³ per formula unit, formation energy -23.36 eV per formula unit

---

GaSb
Space group P6_3mc (No. 186), 4 atoms in the conventional cell
Cell: a = 4.297 Å, c = 7.086 Å
Ga ×2 at 0.6667 0.3333 0.5004; neighbours 4 Sb at 2.64 Å
Sb ×2 at 0.6667 0.3333 0.8745; neighbours 4 Ga at 2.64 Å
Volume 56.7 Å³ per formula unit, formation energy -0.42 eV per formula unit